Q2RhPd, Q = Tb, Dy, Ho and Er, space group Fm-3m (No. 225) (calculated, machine-learned potential, ±0.05 eV per atom)

compound  a (Å)  formation energy (eV per formula unit)
Tb2RhPd   6.883  -3.42
Dy2RhPd   6.845  -3.54
Ho2RhPd   6.817  -3.66
Er2RhPd   6.791  -3.73